# Relaxed crystal structures (computed, from a machine-learned potential, ±0.7 kcal/mol per atom)

Fe2TiO5
Space group C2/m (No. 12), 64 atoms in the conventional cell
Cell: a = 21.963 Å, b = 3.724 Å, c = 9.766 Å, β = 115.38 °
Ti ×4 at 0.7191 0.0000 0.3496; neighbours 6 O at 1.76–2.23 Å
Ti ×4 at 0.8773 0.0000 0.5615; neighbours 6 O at 1.79–2.19 Å
Fe ×4 at 0.5323 0.5000 0.6746; neighbours 6 O at 1.92–2.20 Å
Fe ×4 at 0.7167 0.5000 0.8611; neighbours 6 O at 1.92–2.11 Å
Fe ×4 at 0.8766 0.5000 0.0673; neighbours 6 O at 1.87–2.13 Å
Fe ×4 at 0.5291 0.0000 0.1631; neighbours 6 O at 1.87–2.35 Å
O ×4 at 0.9656 0.5000 0.2751; neighbours 4 Fe at 1.92–2.13 Å
O ×4 at 0.5587 0.0000 0.0093; neighbours 3 Fe at 1.87–1.94 Å
O ×4 at 0.8760 0.0000 0.1375; neighbours 4 Fe at 1.99–2.06 Å
O ×4 at 0.7146 0.5000 0.4026; neighbours 4 Ti at 1.95–2.23 Å
O ×4 at 0.7141 0.0000 0.9078; neighbours 4 Fe at 1.92–2.11 Å
O ×4 at 0.6921 0.5000 0.6411; neighbours 2 Ti at 1.91 Å, 1 Fe at 1.98 Å
O ×4 at 0.5605 0.5000 0.5116; neighbours 1 Ti at 1.79 Å, 2 Fe at 1.94–2.07 Å
O ×4 at 0.5434 0.5000 0.2338; neighbours 3 Fe at 1.96–2.20 Å, 1 Ti at 2.01 Å
O ×4 at 0.8096 0.5000 0.8485; neighbours 1 Ti at 1.76 Å, 2 Fe at 2.01–2.10 Å
O ×4 at 0.8687 0.5000 0.6168; neighbours 3 Ti at 1.97–2.09 Å, 1 Fe at 2.35 Å
Volume 90.2 Å³ per formula unit, formation energy -418 kcal/mol

FeP2O6
Space group C2/c (No. 15), 72 atoms in the conventional cell
Cell: a = 11.835 Å, b = 8.335 Å, c = 9.918 Å, β = 118.67 °
Fe ×4 at 0.0000 0.9491 0.2500; neighbours 6 O at 2.04–2.17 Å
Fe ×4 at 0.7500 0.2500 0.5000; neighbours 6 O at 2.02–2.15 Å
P ×8 at 0.6943 0.0050 0.1980; neighbours 4 O at 1.47–1.59 Å
P ×8 at 0.0119 0.7354 0.9780; neighbours 4 O at 1.46–1.60 Å
O ×8 at 0.7722 0.4240 0.6520; neighbours 1 P at 1.47 Å, 1 Fe at 2.02 Å
O ×8 at 0.7976 0.0827 0.6819; neighbours 1 P at 1.50 Å, 2 Fe at 2.13–2.17 Å
O ×8 at 0.4612 0.6245 0.0910; neighbours 1 P at 1.46 Å, 1 Fe at 2.04 Å
O ×8 at 0.4543 0.2591 0.0827; neighbours 1 P at 1.50 Å, 2 Fe at 2.15–2.17 Å
O ×8 at 0.9239 0.6124 0.8456; neighbours 2 P at 1.59 Å
O ×8 at 0.6418 0.1364 0.0656; neighbours 2 P at 1.59 Å
Volume 107.3 Å³ per formula unit, formation energy -479 kcal/mol